## Relaxed crystal structures (calculated, machine-learned potential, ±0.05 eV/atom)

### NaZnB3H12
Space group P2_1/c (No. 14), 68 atoms in the conventional cell
Cell: a = 8.588 Å, b = 4.293 Å, c = 17.979 Å, β = 96.53 °
Na ×4 at 0.6836 0.1048 0.8651; neighbours 9 H at 2.26–2.89 Å, 2 B at 2.76–2.87 Å
Zn ×4 at 0.2189 0.4407 0.8893; neighbours 6 H at 1.83–1.93 Å, 3 B at 2.18–2.26 Å
B ×4 at 0.7228 0.9649 0.4879; neighbours 4 H at 1.20–1.25 Å, 1 Zn at 2.21 Å, 1 Na at 2.87 Å
B ×4 at 0.4033 0.8858 0.3195; neighbours 4 H at 1.20–1.25 Å, 1 Zn at 2.26 Å
B ×4 at 0.9959 0.2181 0.8516; neighbours 4 H at 1.20–1.25 Å, 1 Zn at 2.18 Å, 1 Na at 2.76 Å
H ×4 at 0.8263 0.1282 0.5226; neighbours 1 B at 1.24 Å, 1 Zn at 1.86 Å
H ×4 at 0.6673 0.7632 0.5276; neighbours 1 B at 1.25 Å, 1 Zn at 1.85 Å
H ×4 at 0.7870 0.8299 0.4412; neighbours 1 B at 1.20 Å, 2 Na at 2.42–2.88 Å
H ×4 at 0.6151 0.1327 0.4658; neighbours 1 B at 1.20 Å, 1 Na at 2.27 Å
H ×4 at 0.3620 0.7829 0.2586; neighbours 1 B at 1.20 Å, 1 Na at 2.27 Å
H ×4 at 0.3356 0.7274 0.3644; neighbours 1 B at 1.25 Å, 1 Zn at 1.83 Å
H ×4 at 0.3700 0.1664 0.3215; neighbours 1 B at 1.24 Å, 1 Zn at 1.93 Å, 1 Na at 2.89 Å
H ×4 at 0.5416 0.8618 0.3395; neighbours 1 B at 1.21 Å, 2 Na at 2.36–2.61 Å
H ×4 at 0.9402 0.1456 0.9076; neighbours 1 B at 1.20 Å, 1 Na at 2.26 Å
H ×4 at 0.9226 0.1594 0.7924; neighbours 1 B at 1.20 Å, 1 Na at 2.57 Å
H ×4 at 0.1221 0.0758 0.8519; neighbours 1 B at 1.24 Å, 1 Zn at 1.86 Å
H ×4 at 0.0148 0.5080 0.8520; neighbours 1 B at 1.25 Å, 1 Zn at 1.83 Å
Volume 164.6 Å³ per formula unit, formation energy -0.153 eV/atom

### Pm2RuGa
Space group Fm-3m (No. 225), 16 atoms in the conventional cell
Cell: a = 7.063 Å
Pm ×8 at 0.2500 0.7500 0.7500; neighbours 4 Ga at 3.06 Å, 4 Ru at 3.06 Å, 6 Pm at 3.53 Å
Ga ×4 at 0.0000 0.5000 0.0000; neighbours 8 Pm at 3.06 Å
Ru ×4 at 0.0000 0.5000 0.5000; neighbours 8 Pm at 3.06 Å
Volume 88.1 Å³ per formula unit, formation energy -0.381 eV/atom

### Li4Ni5Fe2O12
Space group P2_1 (No. 4), 46 atoms in the conventional cell
Cell: a = 4.959 Å, b = 8.660 Å, c = 9.623 Å, β = 100.11 °
Li ×2 at 0.9994 0.9172 0.7535; neighbours 6 O at 2.02–2.22 Å
Li ×2 at 0.4974 0.9234 0.2494; neighbours 6 O at 2.03–2.21 Å
Li ×2 at 0.2437 0.5858 0.5019; neighbours 6 O at 2.02–2.13 Å
Li ×2 at 0.4966 0.5779 0.2479; neighbours 6 O at 2.00–2.28 Å
Fe ×2 at 0.7518 0.7463 0.5055; neighbours 6 O at 1.84–2.09 Å
Fe ×2 at 0.2508 0.7417 0.0009; neighbours 6 O at 1.98–2.05 Å
Ni ×2 at 0.7475 0.9157 0.0024; neighbours 6 O at 1.87–2.11 Å
Ni ×2 at 0.2496 0.9197 0.5000; neighbours 6 O at 1.86–1.96 Å
Ni ×2 at 0.9988 0.7538 0.2517; neighbours 6 O at 2.02–2.15 Å
Ni ×2 at 0.4953 0.7427 0.7496; neighbours 6 O at 2.02–2.09 Å
Ni ×2 at 0.7551 0.5808 0.0020; neighbours 6 O at 2.00–2.07 Å
O ×2 at 0.8899 0.8994 0.3967; neighbours 1 Fe at 1.89 Å, 2 Ni at 1.89–2.02 Å, 2 Li at 2.06–2.21 Å
O ×2 at 0.0999 0.9081 0.1101; neighbours 3 Ni at 1.87–2.05 Å, 1 Fe at 2.00 Å, 1 Li at 2.18 Å
O ×2 at 0.1369 0.7713 0.6165; neighbours 2 Ni at 1.86–2.02 Å, 2 Li at 2.03–2.07 Å, 1 Fe at 2.03 Å
O ×2 at 0.8614 0.7628 0.8879; neighbours 3 Ni at 1.87–2.06 Å, 1 Fe at 2.05 Å, 1 Li at 2.06 Å
O ×2 at 0.3953 0.9072 0.8846; neighbours 3 Ni at 1.91–2.07 Å, 1 Fe at 2.03 Å, 2 Li at 2.08–2.14 Å
O ×2 at 0.6044 0.9041 0.6120; neighbours 2 Ni at 1.90–2.06 Å, 1 Fe at 1.93 Å, 3 Li at 2.13–2.18 Å
O ×2 at 0.8526 0.5882 0.3883; neighbours 1 Fe at 1.90 Å, 2 Ni at 1.93–2.15 Å, 3 Li at 2.03–2.22 Å
O ×2 at 0.3628 0.7707 0.3831; neighbours 2 Ni at 1.86–2.02 Å, 3 Li at 2.04–2.28 Å, 1 Fe at 2.09 Å
O ×2 at 0.6212 0.7492 0.1269; neighbours 1 Fe at 2.02 Å, 3 Ni at 2.04–2.07 Å, 2 Li at 2.05–2.07 Å
O ×2 at 0.1248 0.5867 0.1282; neighbours 1 Fe at 1.99 Å, 2 Li at 2.00–2.02 Å, 3 Ni at 2.01–2.11 Å
O ×2 at 0.6326 0.5901 0.6091; neighbours 1 Fe at 1.84 Å, 2 Ni at 1.96–2.09 Å, 2 Li at 2.02–2.16 Å
O ×2 at 0.3804 0.5780 0.8854; neighbours 3 Ni at 1.95–2.08 Å, 1 Fe at 1.98 Å, 1 Li at 2.03 Å
Volume 203.4 Å³ per formula unit, formation energy -1.519 eV/atom

### MgNiF6
Space group R-3 (No. 148), 24 atoms in the conventional cell
Cell: a = 4.797 Å, c = 12.982 Å
Mg ×3 at 0.0000 0.0000 0.5000; neighbours 6 F at 1.99 Å
Ni ×3 at 0.3333 0.6667 0.6667; neighbours 6 F at 1.77 Å
F ×18 at 0.3582 0.0424 0.4122; neighbours 1 Ni at 1.77 Å, 1 Mg at 1.99 Å
Volume 86.2 Å³ per formula unit, formation energy -2.328 eV/atom

### Rb2NaNdF6
Space group Fm-3m (No. 225), 40 atoms in the conventional cell
Cell: a = 8.955 Å
Rb ×8 at 0.2500 0.2500 0.7500; neighbours 12 F at 3.17 Å
Na ×4 at 0.0000 0.0000 0.5000; neighbours 6 F at 2.24 Å
Nd ×4 at 0.0000 0.0000 0.0000; neighbours 6 F at 2.24 Å
F ×24 at 0.7500 0.0000 0.5000; neighbours 1 Na at 2.24 Å, 1 Nd at 2.24 Å, 4 Rb at 3.17 Å
Volume 179.5 Å³ per formula unit, formation energy -3.497 eV/atom

### Rb3S2O8
Space group C2/c (No. 15), 52 atoms in the conventional cell
Cell: a = 14.697 Å, b = 5.891 Å, c = 10.040 Å, β = 102.79 °
Rb ×4 at 0.0000 0.2399 0.7500; neighbours 10 O at 2.85–3.10 Å
Rb ×8 at 0.1873 0.7154 0.6534; neighbours 10 O at 2.89–3.70 Å
S ×8 at 0.1122 0.2034 0.4690; neighbours 4 O at 1.46–1.54 Å
O ×8 at 0.1530 0.0152 0.4079; neighbours 1 S at 1.46 Å, 4 Rb at 2.87–3.14 Å
O ×8 at 0.0066 0.1626 0.4471; neighbours 1 S at 1.54 Å, 3 Rb at 2.89–3.10 Å
O ×8 at 0.1516 0.2191 0.6158; neighbours 1 S at 1.46 Å, 4 Rb at 2.85–3.02 Å
O ×8 at 0.1190 0.4186 0.3992; neighbours 1 S at 1.46 Å, 4 Rb at 2.86–3.70 Å
Volume 211.9 Å³ per formula unit, formation energy -1.876 eV/atom

### NaSrCaMnO6
Space group P1 (No. 1), 10 atoms in the conventional cell
Cell: a = 5.491 Å, b = 5.515 Å, c = 5.592 Å, α = 92.14 °, β = 116.43 °, γ = 117.37 °
Na ×1 at 0.5081 0.2803 0.7479; neighbours 7 O at 2.33–2.94 Å
Sr ×1 at 0.4955 0.7557 0.2683; neighbours 11 O at 2.50–3.27 Å
Ca ×1 at 0.9847 0.0076 0.9936; neighbours 6 O at 2.22–2.35 Å
Mn ×1 at 0.0308 0.4958 0.5461; neighbours 6 O at 1.70–2.02 Å
O ×1 at 0.0069 0.1917 0.6427; neighbours 1 Mn at 1.75 Å, 1 Ca at 2.27 Å, 1 Na at 2.34 Å, 1 Sr at 2.50 Å
O ×1 at 0.0223 0.7761 0.3321; neighbours 1 Mn at 1.99 Å, 1 Ca at 2.31 Å, 2 Sr at 2.70–2.82 Å, 1 Na at 2.73 Å
O ×1 at 0.5473 0.2765 0.2885; neighbours 1 Mn at 2.02 Å, 1 Ca at 2.35 Å, 2 Na at 2.67–2.94 Å, 2 Sr at 2.75–2.79 Å
O ×1 at 0.4611 0.6900 0.7132; neighbours 1 Mn at 1.80 Å, 1 Ca at 2.22 Å, 1 Na at 2.39 Å, 2 Sr at 2.60–3.02 Å
O ×1 at 0.0171 0.6755 0.7892; neighbours 1 Mn at 1.70 Å, 1 Ca at 2.24 Å, 1 Na at 2.53 Å, 2 Sr at 2.62–3.27 Å
O ×1 at 0.9261 0.3507 0.1785; neighbours 1 Mn at 1.90 Å, 1 Na at 2.33 Å, 1 Ca at 2.34 Å, 2 Sr at 2.67–3.26 Å
Volume 128.3 Å³ per formula unit, formation energy -1.926 eV/atom

### Ce2Tl3Sn3
Space group Pmmm (No. 47), 8 atoms in the conventional cell
Cell: a = 4.671 Å, b = 4.689 Å, c = 9.501 Å
Ce ×2 at 0.5000 0.0000 0.2546; neighbours 6 Sn at 3.30 Å, 6 Tl at 3.31–3.37 Å, 6 Ce at 4.66–4.84 Å
Tl ×1 at 0.0000 0.0000 0.0000; neighbours 4 Tl at 3.31 Å, 4 Sn at 3.35 Å, 4 Ce at 3.36 Å
Tl ×1 at 0.5000 0.5000 0.5000; neighbours 4 Ce at 3.31 Å, 8 Sn at 3.31 Å
Tl ×1 at 0.5000 0.5000 0.0000; neighbours 4 Tl at 3.31 Å, 4 Sn at 3.34 Å, 4 Ce at 3.37 Å
Sn ×2 at 0.0000 0.5000 0.2512; neighbours 4 Ce at 3.31 Å, 6 Tl at 3.32–3.35 Å, 2 Sn at 3.33 Å
Sn ×1 at 0.0000 0.0000 0.5000; neighbours 4 Ce at 3.30 Å, 4 Tl at 3.31 Å, 4 Sn at 3.33 Å
Volume 208.1 Å³ per formula unit, formation energy -0.582 eV/atom